Relaxed crystal structure (calculated, ±0.05 eV/atom)

### SrZnGe
Space group P-6m2 (No. 187), 3 atoms in the conventional cell
Cell: a = 4.295 Å, c = 4.594 Å
Sr ×1 at 0.3333 0.6667 0.0000; neighbours 6 Ge at 3.38 Å, 6 Zn at 3.38 Å, 8 Sr at 4.30–4.59 Å
Zn ×1 at 0.6667 0.3333 0.5000; neighbours 3 Ge at 2.48 Å, 6 Sr at 3.38 Å
Ge ×1 at 0.0000 0.0000 0.5000; neighbours 3 Zn at 2.48 Å, 6 Sr at 3.38 Å
Volume 73.4 Å³ per formula unit, formation energy -0.549 eV/atom


Relaxed crystal structures (±0.05 eV per atom)

### CrOF
Space group Pnma (No. 62), 12 atoms in the conventional cell
Cell: a = 9.464 Å, b = 2.998 Å, c = 4.696 Å
Cr ×4; neighbours 3 O at 1.90 Å, 3 F at 2.03–2.05 Å
O ×4; neighbours 3 Cr at 1.90 Å
F ×4; neighbours 3 Cr at 2.03–2.05 Å
Volume 33.3 Å³ per formula unit, formation energy -7.48 eV per formula unit

---

### YCr2Si2
Space group I4/mmm (No. 139), 10 atoms in the conventional cell
Cell: a = 3.886 Å, c = 10.658 Å
Y ×2; neighbours 8 Si at 3.00 Å, 8 Cr at 3.30 Å, 4 Y at 3.89 Å
Cr ×4; neighbours 4 Si at 2.43 Å, 4 Cr at 2.75 Å, 4 Y at 3.30 Å
Si ×4; neighbours 1 Si at 2.42 Å, 4 Cr at 2.43 Å, 4 Y at 3.00 Å
Volume 80.5 Å³ per formula unit, formation energy -2.49 eV per formula unit
Same arrangement of atoms: SmZn2Ga2, ErMn2Ge2, YbCr2Si2, LaFe2Ge2

---

### Fe5O7F3
Space group C2 (No. 5), 60 atoms in the conventional cell
Cell: a = 6.406 Å, b = 6.513 Å, c = 14.765 Å, β = 90.36 °
Fe ×4; neighbours 4 O at 1.89–1.98 Å, 2 F at 2.03–2.13 Å
Fe ×4; neighbours 4 O at 1.87–1.98 Å, 2 F at 2.04 Å
Fe ×2; neighbours 4 O at 1.85–2.01 Å, 2 F at 2.00 Å
Fe ×2; neighbours 4 O at 1.85–1.94 Å, 2 F at 2.07 Å
Fe ×4; neighbours 5 O at 1.85–1.88 Å, 1 F at 2.08 Å
Fe ×4; neighbours 4 O at 1.89–1.97 Å, 2 F at 2.06–2.08 Å
O ×2; neighbours 3 Fe at 1.92–1.94 Å
O ×4; neighbours 3 Fe at 1.87–1.93 Å
O ×4; neighbours 3 Fe at 1.85–1.89 Å
O ×4; neighbours 3 Fe at 1.85–1.95 Å
O ×4; neighbours 3 Fe at 1.85–1.98 Å
O ×4; neighbours 3 Fe at 1.88–2.01 Å
O ×4; neighbours 3 Fe at 1.85–1.97 Å
O ×2; neighbours 3 Fe at 1.88–1.98 Å
F ×4; neighbours 3 Fe at 2.03–2.07 Å
F ×4; neighbours 3 Fe at 2.00–2.08 Å
F ×4; neighbours 3 Fe at 2.04–2.13 Å
Volume 154.0 Å³ per formula unit, formation energy -26.01 eV per formula unit

---

### SmAgSn
Space group P-3m1 (No. 164), 6 atoms in the conventional cell
Cell: a = 4.798 Å, c = 7.471 Å
Sm ×2; neighbours 6 Ag at 3.20–3.35 Å, 6 Sn at 3.21–3.65 Å, 8 Sm at 3.49–4.80 Å
Ag ×2; neighbours 3 Ag at 2.78 Å, 6 Sm at 3.20–3.35 Å, 1 Sn at 3.22 Å
Sn ×2; neighbours 3 Sn at 2.87 Å, 6 Sm at 3.21–3.65 Å, 1 Ag at 3.22 Å
Volume 74.5 Å³ per formula unit, formation energy -1.17 eV per formula unit
Same arrangement of atoms: LaAgPb, PrCdIn, CeCdIn, ZrCuGa

---

### Tm2P4O13
Space group C2/c (No. 15), 76 atoms in the conventional cell
Cell: a = 11.692 Å, b = 6.682 Å, c = 12.763 Å, β = 106.86 °
Tm ×8; neighbours 8 O at 2.18–2.60 Å
P ×8; neighbours 4 O at 1.48–1.59 Å
P ×8; neighbours 4 O at 1.49–1.59 Å
O ×8; neighbours 1 P at 1.51 Å, 2 Tm at 2.47–2.60 Å
O ×8; neighbours 1 P at 1.48 Å, 1 Tm at 2.22 Å
O ×8; neighbours 2 P at 1.56–1.59 Å
O ×8; neighbours 1 P at 1.52 Å, 2 Tm at 2.31–2.42 Å
O ×8; neighbours 1 P at 1.52 Å, 2 Tm at 2.31–2.43 Å
O ×8; neighbours 1 P at 1.49 Å, 1 Tm at 2.18 Å
O ×4; neighbours 2 P at 1.59 Å
Volume 238.6 Å³ per formula unit, formation energy -57.00 eV per formula unit

---

### BaCu5La4O12
Space group P4/m (No. 83), 22 atoms in the conventional cell
Cell: a = 8.650 Å, c = 3.825 Å
Ba ×1; neighbours 12 O at 2.92–3.12 Å
La ×4; neighbours 9 O at 2.42–2.92 Å
Cu ×4; neighbours 5 O at 1.92–2.26 Å
Cu ×1; neighbours 4 O at 1.89 Å
O ×4; neighbours 2 Cu at 1.92 Å, 3 La at 2.53–2.77 Å, 1 Ba at 3.12 Å
O ×4; neighbours 2 Cu at 1.92–2.26 Å, 2 La at 2.42 Å, 2 Ba at 2.92 Å
O ×4; neighbours 2 Cu at 1.89–1.95 Å, 4 La at 2.59–2.92 Å
Volume 286.2 Å³ per formula unit, formation energy -51.43 eV per formula unit

---

### Ba3HoRu2O9
Space group P6_3/mmc (No. 194), 30 atoms in the conventional cell
Cell: a = 5.858 Å, c = 14.410 Å
Ba ×4; neighbours 12 O at 2.88–3.08 Å
Ba ×2; neighbours 12 O at 2.93 Å
Ho ×2; neighbours 6 O at 2.19 Å
Ru ×4; neighbours 6 O at 1.93–2.01 Å, 1 Ru at 2.50 Å
O ×12; neighbours 1 Ru at 1.93 Å, 1 Ho at 2.19 Å, 4 Ba at 2.93–3.08 Å
O ×6; neighbours 2 Ru at 2.01 Å, 4 Ba at 2.88–2.93 Å
Volume 214.1 Å³ per formula unit, formation energy -37.35 eV per formula unit
Same arrangement of atoms: Ba3ZrRu2O9, Ba3Cr2MoO9, Ba3YIr2O9, Ba3NdRu2O9

---

### CN2
Space group I-42d (No. 122), 24 atoms in the conventional cell
Cell: a = 6.424 Å, c = 3.405 Å
C ×8; neighbours 4 N at 1.47 Å
N ×16; neighbours 1 N at 1.36 Å, 2 C at 1.47 Å
Volume 17.6 Å³ per formula unit, formation energy 2.58 eV per formula unit